# Li2AlCr2SbO8 polymorphs (calculated, ±2 kcal/mol)

A) P1, 135.6 Å³ per formula unit, relative energy 0.1 kcal/mol; a = 5.754 Å, b = 5.764 Å, c = 28.309 Å, α = 89.9 °, β = 90.0 °, γ = 60.1 °
   Li: 4 O at 1.73–1.94 Å
   Al: 6 O at 1.82–2.00 Å
   Cr: 6 O at 1.92–2.03 Å
   Sb: 6 O at 1.97–2.03 Å
   O: 1 Li at 1.73–1.94 Å, 0 to 3 Al at 1.82–2.00 Å, 0 to 1 Sb at 1.97–2.03 Å, 0 to 3 Cr at 1.92–2.03 Å

B) Cm, 135.7 Å³ per formula unit, relative energy 0.0 kcal/mol; a = 10.020 Å, b = 5.743 Å, c = 9.431 Å, β = 90.3 °
   Li: 4 O at 1.74–1.94 Å
   Al: 6 O at 1.84–2.00 Å
   Cr: 6 O at 1.92–2.02 Å
   Sb: 6 O at 1.97–2.03 Å
   O: 1 Li at 1.74–1.94 Å, 0 to 3 Cr at 1.92–2.02 Å, 0 to 2 Al at 1.84–2.00 Å, 0 to 1 Sb at 1.97–2.03 Å

# MgCrSbO4 polymorphs (±7 meV/atom)

a) P2, 85.6 Å³ per formula unit, energy above the lowest 79 meV/atom
   Mg: 6 O at 2.07–2.17 Å
   Cr: 6 O at 1.99–2.03 Å
   Sb: 4 O at 2.15–2.26 Å
   O: 1 Cr at 1.99 Å, 2 Mg at 2.11–2.17 Å, 1 Sb at 2.15 Å
   O: 2 Cr at 2.00–2.03 Å, 1 Mg at 2.07 Å, 1 Sb at 2.26 Å
b) Cm, 90.8 Å³ per formula unit, energy above the lowest 140 meV/atom
   Mg: 4 O at 1.94–2.12 Å
   Cr: 5 O at 1.94–1.97 Å
   Sb: 5 O at 1.96–2.41 Å
   O: 1 Mg at 1.94 Å, 1 Cr at 1.95 Å, 1 Sb at 1.96 Å
   O: 1 Cr at 1.94 Å, 2 Mg at 2.10 Å, 1 Sb at 2.36 Å
   O: 1 Cr at 1.94 Å, 2 Sb at 2.06 Å
   O: 2 Cr at 1.97 Å, 1 Mg at 2.12 Å, 1 Sb at 2.41 Å
c) Pm, 87.0 Å³ per formula unit, energy above the lowest 278 meV/atom
   Mg: 6 O at 2.04–2.18 Å
   Cr: 5 O at 2.10–2.51 Å
   Sb: 6 O at 2.07–2.25 Å
   O: 1 Mg at 2.06 Å, 2 Sb at 2.07 Å, 1 Cr at 2.51 Å
   O: 2 Cr at 2.13 Å, 1 Sb at 2.14 Å, 2 Mg at 2.18 Å
   O: 1 Mg at 2.04 Å, 2 Sb at 2.09 Å
   O: 2 Cr at 2.10 Å, 2 Mg at 2.17 Å, 1 Sb at 2.25 Å
d) Cm, 92.1 Å³ per formula unit, energy above the lowest 0 meV/atom
   Mg: 5 O at 1.93–2.07 Å
   Cr: 5 O at 1.89–1.98 Å
   Sb: 4 O at 2.02–2.12 Å
   O: 1 Cr at 1.97 Å, 1 Mg at 2.07 Å, 2 Sb at 2.12 Å
   O: 2 Cr at 1.98 Å, 1 Mg at 2.06 Å
   O: 1 Cr at 1.96 Å, 2 Mg at 2.02 Å, 1 Sb at 2.04 Å
   O: 1 Cr at 1.89 Å, 1 Mg at 1.93 Å, 1 Sb at 2.02 Å

# Relaxed crystal structures (±5 kJ/mol per atom)

Cr3Fe2Sb3O16
Space group P1 (No. 1), 24 atoms in the conventional cell
Cell: a = 5.939 Å, b = 5.939 Å, c = 8.967 Å, α = 89.27 °, β = 89.27 °, γ = 60.34 °
Cr ×1 at 0.1931 0.6556 0.2167; neighbours 6 O at 1.77–2.09 Å
Cr ×1 at 0.6775 0.1447 0.2037; neighbours 6 O at 1.80–2.07 Å
Cr ×1 at 0.8262 0.8298 0.7093; neighbours 6 O at 1.96–2.00 Å
Fe ×1 at 0.3390 0.3440 0.4926; neighbours 6 O at 1.96–2.07 Å
Fe ×1 at 0.6703 0.6745 0.9971; neighbours 6 O at 1.98–2.15 Å
Sb ×1 at 0.1646 0.1735 0.2105; neighbours 6 O at 1.97–2.03 Å
Sb ×1 at 0.3298 0.8299 0.7136; neighbours 6 O at 1.95–2.01 Å
Sb ×1 at 0.8260 0.3334 0.7132; neighbours 6 O at 1.95–2.01 Å
O ×1 at 0.1660 0.6718 0.6008; neighbours 1 Sb at 1.95 Å, 1 Fe at 1.96 Å, 1 Cr at 2.00 Å
O ×1 at 0.4748 0.4809 0.3259; neighbours 2 Cr at 1.77–2.07 Å, 1 Fe at 2.03 Å
O ×1 at 0.3407 0.3322 0.0974; neighbours 1 Sb at 1.98 Å, 2 Cr at 1.99 Å
O ×1 at 0.0054 0.9935 0.3160; neighbours 2 Cr at 1.97 Å, 1 Sb at 1.97 Å
O ×1 at 0.9929 0.9967 0.8223; neighbours 2 Sb at 1.99 Å, 1 Cr at 2.00 Å
O ×1 at 0.6689 0.1693 0.6004; neighbours 1 Sb at 1.95 Å, 1 Fe at 1.96 Å, 1 Cr at 2.00 Å
O ×1 at 0.0458 0.4862 0.3361; neighbours 1 Cr at 1.94 Å, 1 Sb at 1.99 Å, 1 Fe at 2.07 Å
O ×1 at 0.4851 0.0529 0.3368; neighbours 1 Cr at 1.90 Å, 1 Sb at 2.03 Å, 1 Fe at 2.06 Å
O ×1 at 0.8346 0.8386 0.1096; neighbours 2 Cr at 1.80–2.09 Å, 1 Fe at 1.98 Å
O ×1 at 0.1618 0.1651 0.5998; neighbours 2 Sb at 2.00 Å, 1 Fe at 2.05 Å
O ×1 at 0.5160 0.9552 0.8352; neighbours 1 Cr at 1.96 Å, 1 Sb at 1.96 Å, 1 Fe at 2.05 Å
O ×1 at 0.9512 0.5190 0.8360; neighbours 1 Sb at 1.96 Å, 1 Cr at 1.96 Å, 1 Fe at 2.04 Å
O ×1 at 0.6610 0.6646 0.5938; neighbours 1 Cr at 2.00 Å, 2 Sb at 2.01 Å
O ×1 at 0.3291 0.8378 0.1009; neighbours 1 Cr at 1.93 Å, 1 Fe at 1.99 Å, 1 Sb at 2.00 Å
O ×1 at 0.5122 0.5159 0.8424; neighbours 2 Sb at 1.99 Å, 1 Fe at 2.15 Å
O ×1 at 0.8259 0.3327 0.1051; neighbours 1 Cr at 1.93 Å, 1 Sb at 1.99 Å, 1 Fe at 2.01 Å
Volume 274.8 Å³ per formula unit, formation energy -3906 kJ/mol

LiMnHP2O7
Space group P-1 (No. 2), 48 atoms in the conventional cell
Cell: a = 6.337 Å, b = 8.889 Å, c = 9.865 Å, α = 95.74 °, β = 104.03 °, γ = 101.84 °
Li ×2 at 0.2299 0.5519 0.8242; neighbours 5 O at 1.98–2.23 Å
Li ×2 at 0.3029 0.9868 0.3876; neighbours 5 O at 1.88–2.23 Å
Mn ×2 at 0.1963 0.9441 0.8006; neighbours 4 O at 2.04–2.15 Å
Mn ×2 at 0.3786 0.4952 0.3127; neighbours 5 O at 2.04–2.28 Å
P ×2 at 0.1614 0.7106 0.1294; neighbours 4 O at 1.48–1.58 Å
P ×2 at 0.2364 0.2043 0.0615; neighbours 4 O at 1.50–1.61 Å
P ×2 at 0.2578 0.7302 0.5674; neighbours 4 O at 1.50–1.60 Å
P ×2 at 0.1609 0.2366 0.6150; neighbours 4 O at 1.49–1.59 Å
H ×2 at 0.5857 0.2274 0.9805; neighbours 1 O at 1.00 Å
H ×2 at 0.6210 0.7338 0.5230; neighbours 1 O at 0.99 Å
O ×2 at 0.2680 0.6948 0.0009; neighbours 1 H at 1.00 Å, 1 P at 1.58 Å, 1 Li at 1.98 Å
O ×2 at 0.5922 0.6548 0.8490; neighbours 1 P at 1.51 Å, 1 Mn at 2.04 Å, 1 Li at 2.23 Å
O ×2 at 0.8880 0.4442 0.8185; neighbours 1 P at 1.52 Å, 1 Mn at 2.07 Å, 1 Li at 2.17 Å
O ×2 at 0.6927 0.1566 0.7643; neighbours 1 P at 1.48 Å, 1 Li at 1.88 Å
O ×2 at 0.6630 0.6381 0.2810; neighbours 1 P at 1.50 Å, 1 Mn at 2.09 Å, 1 Li at 2.20 Å
O ×2 at 0.0810 0.2688 0.9378; neighbours 2 P at 1.57–1.61 Å
O ×2 at 0.9060 0.8819 0.8571; neighbours 1 P at 1.50 Å, 1 Mn at 2.04 Å
O ×2 at 0.3543 0.1066 0.9821; neighbours 1 P at 1.53 Å, 1 Mn at 2.08 Å
O ×2 at 0.0343 0.6787 0.4394; neighbours 2 P at 1.59 Å
O ×2 at 0.8139 0.2853 0.2979; neighbours 1 P at 1.51 Å, 1 Li at 1.99 Å, 1 Mn at 2.15 Å
O ×2 at 0.3918 0.6117 0.5300; neighbours 1 P at 1.55 Å, 2 Mn at 2.26–2.28 Å
O ×2 at 0.2399 0.1936 0.4796; neighbours 1 H at 0.99 Å, 1 P at 1.58 Å, 1 Li at 2.12 Å
O ×2 at 0.6271 0.1056 0.4342; neighbours 1 P at 1.50 Å, 2 Li at 2.00–2.03 Å
O ×2 at 0.9312 0.9099 0.3367; neighbours 1 P at 1.49 Å, 1 Mn at 2.10 Å, 1 Li at 2.23 Å
Volume 130.2 Å³ per formula unit, formation energy -2696 kJ/mol

Ba3Sm2WO9
Space group Immm (No. 71), 60 atoms in the conventional cell
Cell: a = 6.100 Å, b = 8.631 Å, c = 18.252 Å
Ba ×8 at 0.0000 0.7399 0.8372; neighbours 12 O at 2.88–3.12 Å
Ba ×4 at 0.5000 0.2588 0.0000; neighbours 12 O at 3.05–3.10 Å
Sm ×4 at 0.5000 0.5000 0.8264; neighbours 6 O at 2.15–2.38 Å
Sm ×2 at 0.0000 0.0000 0.0000; neighbours 6 O at 2.12–2.36 Å
Sm ×2 at 0.5000 0.0000 0.5000; neighbours 6 O at 2.19–2.25 Å
W ×4 at 0.0000 0.5000 0.6645; neighbours 6 O at 1.92 Å
O ×8 at 0.5000 0.7757 0.8307; neighbours 1 W at 1.94 Å, 1 Sm at 2.38 Å, 4 Ba at 3.07–3.10 Å
O ×4 at 0.5000 0.7462 0.5000; neighbours 2 Sm at 2.12–2.19 Å, 4 Ba at 2.97–3.05 Å
O ×8 at 0.7211 0.0000 0.9106; neighbours 1 W at 1.92 Å, 1 Sm at 2.36 Å, 4 Ba at 3.08–3.12 Å
O ×8 at 0.7486 0.0000 0.5910; neighbours 2 Sm at 2.15–2.25 Å, 4 Ba at 2.88–3.07 Å
O ×8 at 0.2268 0.5000 0.7378; neighbours 1 W at 1.92 Å, 1 Sm at 2.32 Å, 4 Ba at 3.08–3.11 Å
Volume 240.2 Å³ per formula unit, formation energy -4625 kJ/mol

Pb14V2Cl4O17
Space group C2/c (No. 15), 148 atoms in the conventional cell
Cell: a = 12.596 Å, b = 22.340 Å, c = 11.214 Å, β = 118.17 °
V ×8 at 0.3654 0.8218 0.3244; neighbours 4 O at 1.70–1.75 Å
Pb ×8 at 0.3863 0.5835 0.3198; neighbours 4 O at 2.35–2.45 Å, 4 Cl at 3.25–3.39 Å
Pb ×8 at 0.1302 0.5866 0.4253; neighbours 4 O at 2.26–2.75 Å, 3 Cl at 2.98–3.33 Å
Pb ×8 at 0.3723 0.9224 0.0447; neighbours 3 O at 2.21–2.33 Å, 4 Cl at 3.09–3.53 Å
Pb ×8 at 0.1227 0.9181 0.1933; neighbours 3 O at 2.23–2.47 Å, 3 Cl at 3.25–3.44 Å
Pb ×8 at 0.1453 0.6949 0.1998; neighbours 5 O at 2.25–2.86 Å
Pb ×8 at 0.3771 0.6985 0.0781; neighbours 6 O at 2.19–3.02 Å
Pb ×8 at 0.1007 0.8032 0.4381; neighbours 5 O at 2.24–2.85 Å
Cl ×8 at 0.1240 0.9985 0.4358; neighbours 8 Pb at 3.25–3.44 Å
Cl ×8 at 0.1207 0.5146 0.1967; neighbours 6 Pb at 2.98–3.53 Å
O ×8 at 0.2633 0.6430 0.3892; neighbours 4 Pb at 2.24–2.43 Å
O ×8 at 0.2476 0.6372 0.1229; neighbours 4 Pb at 2.21–2.39 Å
O ×8 at 0.0272 0.8577 0.0147; neighbours 4 Pb at 2.24–2.45 Å
O ×8 at 0.4906 0.8539 0.4605; neighbours 1 V at 1.75 Å, 3 Pb at 2.33–2.75 Å
O ×8 at 0.2467 0.8398 0.3544; neighbours 1 V at 1.73 Å, 3 Pb at 2.47–2.75 Å
O ×4 at 0.5000 0.6433 0.2500; neighbours 4 Pb at 2.19–2.35 Å
O ×4 at 0.0000 0.6433 0.2500; neighbours 4 Pb at 2.26–2.44 Å
O ×4 at 0.0000 0.8677 0.2500; neighbours 4 Pb at 2.23–2.37 Å
O ×8 at 0.3316 0.8528 0.1718; neighbours 1 V at 1.70 Å, 2 Pb at 2.32–3.02 Å
O ×8 at 0.3809 0.7466 0.3187; neighbours 1 V at 1.70 Å, 4 Pb at 2.85–2.91 Å
Volume 695.4 Å³ per formula unit, formation energy -5256 kJ/mol

LiFeP4O12
Space group P2_12_12_1 (No. 19), 72 atoms in the conventional cell
Cell: a = 8.979 Å, b = 9.327 Å, c = 10.153 Å
Li ×4 at 0.3564 0.2519 0.8230; neighbours 4 O at 1.80–2.09 Å
Fe ×4 at 0.0003 0.2352 0.7927; neighbours 6 O at 1.96–2.05 Å
P ×4 at 0.0015 0.0173 0.5154; neighbours 4 O at 1.48–1.59 Å
P ×4 at 0.2971 0.0354 0.3957; neighbours 4 O at 1.49–1.57 Å
P ×4 at 0.6970 0.0485 0.3870; neighbours 4 O at 1.49–1.57 Å
P ×4 at 0.0047 0.4437 0.3846; neighbours 4 O at 1.46–1.63 Å
O ×4 at 0.3780 0.6217 0.9907; neighbours 2 P at 1.57–1.63 Å
O ×4 at 0.4899 0.1387 0.0470; neighbours 1 P at 1.49 Å, 1 Fe at 2.01 Å
O ×4 at 0.3552 0.1352 0.2939; neighbours 1 P at 1.49 Å, 1 Fe at 1.98 Å
O ×4 at 0.4987 0.1544 0.7274; neighbours 1 P at 1.46 Å, 1 Li at 1.84 Å
O ×4 at 0.1779 0.3518 0.7278; neighbours 1 P at 1.50 Å, 1 Fe at 2.04 Å, 1 Li at 2.09 Å
O ×4 at 0.5046 0.3808 0.3727; neighbours 1 P at 1.48 Å, 1 Fe at 2.00 Å
O ×4 at 0.6746 0.3789 0.1302; neighbours 1 P at 1.50 Å, 1 Fe at 2.05 Å, 1 Li at 2.09 Å
O ×4 at 0.3536 0.3981 0.1329; neighbours 1 P at 1.49 Å, 1 Fe at 1.96 Å
O ×4 at 0.4669 0.4029 0.8730; neighbours 1 P at 1.46 Å, 1 Li at 1.80 Å
O ×4 at 0.8501 0.4188 0.4638; neighbours 2 P at 1.56–1.62 Å
O ×4 at 0.6250 0.4413 0.5895; neighbours 2 P at 1.57–1.59 Å
O ×4 at 0.3658 0.4484 0.5769; neighbours 2 P at 1.56 Å
Volume 212.6 Å³ per formula unit, formation energy -4109 kJ/mol

BaYBr5
Space group P2_1/c (No. 14), 56 atoms in the conventional cell
Cell: a = 12.996 Å, b = 9.522 Å, c = 19.082 Å, β = 127.86 °
Ba ×4 at 0.0409 0.2502 0.2060; neighbours 9 Br at 3.22–3.44 Å
Ba ×4 at 0.2434 0.2499 0.5422; neighbours 9 Br at 3.19–3.41 Å
Y ×4 at 0.1817 0.7501 0.1886; neighbours 7 Br at 2.67–3.10 Å
Y ×4 at 0.5365 0.7501 0.6592; neighbours 6 Br at 2.66–2.94 Å
Br ×4 at 0.2541 0.7501 0.3531; neighbours 1 Y at 2.67 Å, 1 Ba at 3.27 Å
Br ×4 at 0.9441 0.2501 0.9927; neighbours 1 Y at 2.77 Å, 2 Ba at 3.39–3.44 Å
Br ×4 at 0.3221 0.2522 0.4021; neighbours 1 Y at 2.72 Å, 2 Ba at 3.25–3.40 Å
Br ×4 at 0.9674 0.5720 0.1428; neighbours 1 Y at 2.90 Å, 3 Ba at 3.22–3.40 Å
Br ×4 at 0.7387 0.5607 0.7990; neighbours 2 Y at 2.94–3.10 Å, 2 Ba at 3.41–3.43 Å
Br ×4 at 0.7385 0.9392 0.7986; neighbours 2 Y at 2.94–3.10 Å, 2 Ba at 3.41–3.43 Å
Br ×4 at 0.9677 0.9282 0.1428; neighbours 1 Y at 2.90 Å, 3 Ba at 3.22–3.41 Å
Br ×4 at 0.3751 0.5423 0.5571; neighbours 1 Y at 2.66 Å, 1 Ba at 3.19 Å
Br ×4 at 0.3778 0.9595 0.5571; neighbours 1 Y at 2.66 Å, 1 Ba at 3.19 Å
Br ×4 at 0.5481 0.2503 0.7358; neighbours 2 Y at 2.82–2.86 Å, 1 Ba at 3.37 Å
Volume 233.0 Å³ per formula unit, formation energy -1555 kJ/mol

# Isostructural Li4M2Cr3Sb3O16, M = Mn, Fe, Co and Ni, Cm (No. 8) (±0.7 kcal/mol per atom)

compound,a (Å),b (Å),c (Å),β (°),M–O distance (Å),formation energy (kcal/mol)
Li4Mn2Cr3Sb3O16,10.371,6.023,9.838,90.1,2.00,-1338
Li4Fe2Cr3Sb3O16,10.330,6.012,9.732,90.0,1.94,-1270
Li4Co2Cr3Sb3O16,10.332,5.996,9.662,90.6,1.95,-1251
Li4Ni2Cr3Sb3O16,10.325,5.975,9.586,91.1,1.97,-1245

# Isostructural GCrSb3, G = La, Ce, Pr, Nd, Sm and Dy, Pbcm (No. 57) (±5 kJ/mol per atom)

| compound | a (Å) | b (Å) | c (Å) | volume per formula unit (Å³) | energy of formation (kJ/mol) |
| --- | --- | --- | --- | --- | --- |
| LaCrSb3 | 13.254 | 6.172 | 6.112 | 125.0 | -301 |
| CeCrSb3 | 13.012 | 6.153 | 6.068 | 121.5 | -296 |
| PrCrSb3 | 12.980 | 6.141 | 6.060 | 120.8 | -297 |
| NdCrSb3 | 12.915 | 6.136 | 6.045 | 119.8 | -294 |
| SmCrSb3 | 12.801 | 6.123 | 6.024 | 118.1 | -285 |
| DyCrSb3 | 12.580 | 6.117 | 5.985 | 115.1 | -267 |

# Relaxed crystal structures (±1.2 kcal/mol per atom)

### CrFeSb4
Space group P2/m (No. 10), 6 atoms in the conventional cell
Cell: a = 5.895 Å, b = 3.209 Å, c = 6.682 Å, β = 90.20 °
Cr ×1 at 0.0000 0.5000 0.5000; neighbours 6 Sb at 2.69 Å, 2 Cr at 3.21 Å
Fe ×1 at 0.5000 0.0000 0.0000; neighbours 6 Sb at 2.57 Å, 2 Fe at 3.21 Å
Sb ×2 at 0.8073 0.5000 0.1319; neighbours 2 Fe at 2.57 Å, 1 Cr at 2.71 Å, 3 Sb at 2.88–3.21 Å
Sb ×2 at 0.3252 0.0000 0.3511; neighbours 1 Fe at 2.57 Å, 2 Cr at 2.69 Å, 3 Sb at 2.86–3.21 Å
Volume 126.4 Å³ per formula unit, formation energy −6 kcal/mol

### CrFe3Sb4
Space group P-3m1 (No. 164), 8 atoms in the conventional cell
Cell: a = 3.999 Å, c = 10.440 Å
Cr ×1 at 0.0000 0.0000 0.0000; neighbours 2 Fe at 2.70 Å, 6 Sb at 2.72 Å
Fe ×1 at 0.0000 0.0000 0.5000; neighbours 2 Fe at 2.52 Å, 6 Sb at 2.64 Å
Fe ×2 at 0.0000 0.0000 0.2588; neighbours 1 Fe at 2.52 Å, 6 Sb at 2.62 Å, 1 Cr at 2.70 Å
Sb ×2 at 0.3333 0.6667 0.8620; neighbours 3 Fe at 2.63 Å, 3 Cr at 2.72 Å
Sb ×2 at 0.3333 0.6667 0.3781; neighbours 6 Fe at 2.62 Å
Volume 144.6 Å³ per formula unit, formation energy 1 kcal/mol